Cs2Cu3SnF12 polymorphs (computed, ±3 kcal/mol)

1) P2_1/c, 289.5 Å³ per formula unit, energy above the lowest 0.0 kcal/mol
   Cs: 14 F at 3.07–3.91 Å
   Cu: 6 F at 1.89–2.35 Å
   Sn: 6 F at 1.95 Å
   F: 1 to 2 Cu at 1.89–2.35 Å, 2 to 3 Cs at 3.07–3.91 Å, 0 to 1 Sn at 1.95 Å
2) R-3m, 293.7 Å³ per formula unit, energy above the lowest 0.5 kcal/mol
   Cs: 15 F at 3.08–3.58 Å
   Cu: 6 F at 1.89–2.32 Å
   Sn: 6 F at 1.96 Å
   F: 1 to 2 Cu at 1.89–2.32 Å, 2 to 3 Cs at 3.08–3.58 Å, 0 to 1 Sn at 1.96 Å


Cs2Cu3ZrF12 polymorphs (±7 meV/atom)

A) R-3m, 298.5 Å³ per formula unit, relative energy 5 meV/atom; a = 7.130 Å, c = 20.337 Å
   Cs: 15 F at 3.10–3.59 Å
   Zr: 6 F at 2.00 Å
   Cu: 6 F at 1.89–2.31 Å
   F: 0 to 1 Zr at 2.00 Å, 1 to 2 Cu at 1.89–2.31 Å, 2 to 3 Cs at 3.10–3.59 Å
B) P2_1/m, 278.9 Å³ per formula unit, relative energy 0 meV/atom; a = 7.721 Å, b = 7.069 Å, c = 10.249 Å, β = 94.2 °
   Cs: 14 to 15 F at 2.96–3.78 Å
   Zr: 7 F at 2.00–2.29 Å
   Cu: 6 F at 1.88–2.36 Å
   F: 1 to 2 Cu at 1.88–2.36 Å, 1 to 3 Cs at 2.96–3.78 Å, 0 to 1 Zr at 2.00–2.29 Å